# Lowest-energy products of mixtures of solids, 0 K (computed)

NaF + Au: no products of lower energy found
3 RuSe2 + 4 Y = 3 Ru + 2 Y2Se3   -390 ± 11 kcal/mol
PbF4 + BF3: no products of lower energy found
Tm2Se3 + 2 Pm = Tm + 2 PmSe + TmSe   -48 ± 6 kcal/mol
Sm2S3 + Ce2S3: no products of lower energy found
DyCl3 + Pr = Dy + PrCl3   -7 ± 2 kcal/mol
BiF3 + Lu = Bi + LuF3   -184 ± 2 kcal/mol
6 WO2 + 6 Y2O3 = 2 W + 3 Y2WO6 + Y6WO12   -94 ± 18 kcal/mol

SnCl2 + GeCl4: no products of lower energy found

K2Te + RuTe2: no products of lower energy found

3 PtS + 2 Lu ⟶ 3 Pt + Lu2S3
Formation energies (kcal/mol): PtS -19; Lu 0; Pt 0; Lu2S3 -270.
ΔE = 3×(0) + 1×(-270) − 3×(-19) − 2×(0) = -213 ± 6 kcal/mol

LaCl3 + Ru: no products of lower energy found

5 PtS2 + 10 Hg ⟶ PtHg4 + 6 HgS + 4 PtS
Formation energies (kcal/mol): PtS2 -25.6; Hg 0.0; PtHg4 -17.1; HgS -11.6; PtS -18.9.
ΔE = 1×(-17.1) + 6×(-11.6) + 4×(-18.9) − 5×(-25.6) − 10×(0.0) ≈ -34 ± 20 kcal/mol

Dy2Te3 + K2Te: no products of lower energy found

TmN + PrN: no products of lower energy found

CdI2 + TiI4: no products of lower energy found

PuO2 + Hf → Pu + HfO2   −78 ± 8 kJ/mol
NiSe + Bi → NiBiSe   −12 ± 11 kJ/mol
2 PCl5 + 5 Mn → 2 P + 5 MnCl2   −1596 ± 30 kJ/mol
Tm2S3 + U → 2 TmS + US   −69 ± 50 kJ/mol
2 NbI5 + 5 Ba → 2 Nb + 5 BaI2   −2497 ± 30 kJ/mol
NbF5 + W: no products of lower energy found
Bi2Te3 + Sb2Te3: no products of lower energy found
PbCl2 + TmCl3: no products of lower energy found
2 TlF + GeF4 → Tl2GeF6   −185 ± 6 kJ/mol
PdSe2 + 2 ThSe2 → PdSe + Th2Se5   −12 ± 30 kJ/mol

CaTe + Cd: no products of lower energy found
3 ReS2 + 4 Cr → 3 Re + 2 Cr2S3   -353 ± 40 kJ/mol
Ag2S + H2S: no products of lower energy found